Polymorphs of Bi3TiNbO9 (computed, machine-learned potential, ±9 kJ/mol)

1) P2_1, 182.0 Å³ per formula unit, energy above the lowest 0.0 kJ/mol
   Ti: 6 O at 1.79–2.24 Å
   Nb: 6 O at 1.83–2.26 Å
   Bi: 6 to 8 O at 2.17–2.64 Å
   O: 0 to 1 Ti at 1.79–2.24 Å, 1 to 4 Bi at 2.17–2.64 Å, 0 to 1 Nb at 1.83–2.26 Å
2) P1, 188.2 Å³ per formula unit, energy above the lowest 14.7 kJ/mol
   Ti: 6 O at 1.80–2.20 Å
   Nb: 6 O at 1.83–2.21 Å
   Bi: 6 to 7 O at 2.15–2.92 Å
   O: 0 to 2 Nb at 1.83–2.21 Å, 1 to 4 Bi at 2.15–2.92 Å, 0 to 2 Ti at 1.80–2.20 Å

* * *

Polymorphs of Bi4B3O12 (±7 meV/atom)

a) Cc, 217.9 Å³ per formula unit, relative energy 40 meV/atom
   Bi: 6 to 8 O at 2.08–2.91 Å
   B: 4 O at 1.42–1.55 Å
   O: 1 B at 1.42–1.55 Å, 2 to 3 Bi at 2.08–2.91 Å
b) P1, 235.4 Å³ per formula unit, relative energy 0 meV/atom
   Bi: 5 to 7 O at 2.03–2.92 Å
   B: 3 to 4 O at 1.34–1.55 Å
   O: 0 to 1 B at 1.34–1.55 Å, 1 to 4 Bi at 2.03–2.92 Å, 0 to 1 O at 1.47 Å

* * *

Polymorphs of Bi4N2Se3 (±1.4 kcal/mol)

A) C2/m, 209.2 Å³ per formula unit, energy above the lowest 0.0 kcal/mol
   Bi: 3 N at 2.26–2.34 Å, 5 Se at 3.22–3.59 Å
   Bi: 1 N at 2.21 Å, 5 Se at 2.84–3.45 Å
   Se: 6 Bi at 2.96–3.22 Å
   Se: 7 Bi at 2.84–3.59 Å
   N: 4 Bi at 2.21–2.34 Å
B) Pnma, 209.0 Å³ per formula unit, energy above the lowest 17.1 kcal/mol
   Bi: 2 N at 2.31 Å, 4 Se at 2.97–3.16 Å
   Bi: 2 N at 2.23 Å, 2 Se at 2.64–3.26 Å
   Bi: 2 N at 2.23–2.37 Å, 5 Se at 2.96–3.37 Å
   Se: 6 Bi at 2.64–3.37 Å
   Se: 5 Bi at 2.96–3.31 Å
   N: 4 Bi at 2.23–2.37 Å
C) Pnnm, 217.2 Å³ per formula unit, energy above the lowest 29.3 kcal/mol
   Bi: 2 N at 2.28 Å, 4 Se at 3.05 Å
   Bi: 2 N at 2.41 Å, 4 Se at 2.81–3.07 Å
   Se: 6 Bi at 3.01–3.05 Å
   Se: 5 Bi at 2.81–3.07 Å
   N: 4 Bi at 2.28–2.41 Å